Relaxed crystal structures (calculated, ±5 kJ/mol per atom)

### FeO
Space group Cmc2_1 (No. 36), 16 atoms in the conventional cell
Cell: a = 3.427 Å, b = 5.524 Å, c = 10.191 Å
Fe ×4 at 0.0000 0.7745 0.9710
Fe ×4 at 0.0000 0.4772 0.2250
O ×4 at 0.0000 0.8879 0.7795
O ×4 at 0.0000 0.5683 0.5246
Volume 24.1 Å³ per formula unit, formation energy -250 kJ/mol

### Cr3Sn3Sb2O16
Space group P1 (No. 1), 24 atoms in the conventional cell
Cell: a = 6.041 Å, b = 6.047 Å, c = 9.119 Å, α = 90.08 °, β = 90.80 °, γ = 119.66 °
Cr ×1 at 0.3453 0.1713 0.2099
Cr ×1 at 0.1694 0.3410 0.7060
Cr ×1 at 0.1643 0.8257 0.7191
Sn ×1 at 0.8377 0.1701 0.2118
Sn ×1 at 0.8385 0.6650 0.2135
Sn ×1 at 0.6612 0.8323 0.7042
Sb ×1 at 0.6515 0.3241 0.4944
Sb ×1 at 0.3271 0.6612 0.9885
O ×1 at 0.8287 0.1720 0.5997
O ×1 at 0.9543 0.4746 0.3548
O ×1 at 0.6649 0.3322 0.0988
O ×1 at 0.0159 0.0070 0.3102
O ×1 at 0.0153 0.0006 0.7984
O ×1 at 0.8262 0.6510 0.6017
O ×1 at 0.5174 0.0442 0.3422
O ×1 at 0.5158 0.4709 0.3430
O ×1 at 0.6575 0.8269 0.0962
O ×1 at 0.3386 0.1665 0.6058
O ×1 at 0.4671 0.5198 0.8410
O ×1 at 0.4627 0.9516 0.8449
O ×1 at 0.3120 0.6730 0.6034
O ×1 at 0.1756 0.3436 0.0983
O ×1 at 0.0446 0.5319 0.8352
O ×1 at 0.1774 0.8280 0.1017
Volume 289.4 Å³ per formula unit, formation energy -4234 kJ/mol

### PrC2
Space group I4/mmm (No. 139), 6 atoms in the conventional cell
Cell: a = 3.817 Å, c = 6.415 Å
Pr ×2 at 0.0000 0.0000 0.0000
C ×4 at 0.5000 0.5000 0.8993
Volume 46.7 Å³ per formula unit, formation energy -90 kJ/mol
Same arrangement of atoms: LuC2, LaC2, DyC2, ErC2

### Na2CuInF6
Space group Fm-3m (No. 225), 40 atoms in the conventional cell
Cell: a = 8.392 Å
Na ×8 at 0.2500 0.2500 0.2500
In ×4 at 0.5000 0.0000 0.0000
Cu ×4 at 0.5000 0.0000 0.5000
F ×24 at 0.7432 0.0000 0.0000
Volume 147.8 Å³ per formula unit, formation energy -2317 kJ/mol
Same arrangement of atoms: Na2NiHgF6, Na2PdAuF6, Na2CuTmCl6

### RbUN3O11
Space group R-3c (No. 167), 96 atoms in the conventional cell
Cell: a = 9.219 Å, c = 18.765 Å
Rb ×6 at 0.6667 0.3333 0.3333
U ×6 at 0.6667 0.3333 0.0833
N ×18 at 0.0176 0.3509 0.9167
O ×12 at 0.6667 0.3333 0.4893
O ×36 at 0.4919 0.0245 0.5898
O ×18 at 0.5532 0.0000 0.7500
Volume 230.2 Å³ per formula unit, formation energy -1961 kJ/mol
Same arrangement of atoms: RbNpN3O11, KNpN3O11, CsUN3O11

### KZrVF7
Space group Pnna (No. 52), 40 atoms in the conventional cell
Cell: a = 11.098 Å, b = 7.800 Å, c = 6.375 Å
K ×4 at 0.7500 0.5000 0.7701
Zr ×4 at 0.5941 0.2500 0.2500
V ×4 at 0.5972 0.7500 0.2500
F ×8 at 0.9557 0.6837 0.5538
F ×4 at 0.9148 0.2500 0.7500
F ×8 at 0.7507 0.2954 0.4309
F ×8 at 0.8957 0.5038 0.1510
Volume 138.0 Å³ per formula unit, formation energy -3406 kJ/mol

### CaPrO3
Space group Pnma (No. 62), 20 atoms in the conventional cell
Cell: a = 5.985 Å, b = 8.349 Å, c = 5.751 Å
Ca ×4 at 0.4463 0.2500 0.5146
Pr ×4 at 0.0000 0.5000 0.5000
O ×4 at 0.9349 0.7500 0.6290
O ×8 at 0.6923 0.0694 0.6909
Volume 71.8 Å³ per formula unit, formation energy -1555 kJ/mol

### LaCo10Ga3
Space group Fmm2 (No. 42), 112 atoms in the conventional cell
Cell: a = 11.270 Å, b = 11.314 Å, c = 11.643 Å
La ×8 at 0.2500 0.2500 0.7492
Ga ×8 at 0.8204 0.0000 0.6272
Ga ×8 at 0.5000 0.6809 0.8785
Ga ×8 at 0.6803 0.0000 0.8748
Co ×16 at 0.3195 0.1189 0.5026
Co ×16 at 0.1187 0.8199 0.5013
Co ×4 at 0.5000 0.0000 0.5015
Co ×4 at 0.5000 0.0000 0.9999
Co ×8 at 0.0000 0.8814 0.6749
Co ×8 at 0.3899 0.0000 0.6739
Co ×8 at 0.5000 0.1150 0.8191
Co ×8 at 0.1116 0.0000 0.8259
Co ×8 at 0.0000 0.3224 0.6178
Volume 185.6 Å³ per formula unit, formation energy -271 kJ/mol

---

Median bond lengths in relaxed crystals

| bond | neighbours | average length, median (Å) | average length, middle 80% (Å) | crystals | example |
| --- | --- | --- | --- | --- | --- |
| Fe–O | 2 | 1.84 | 1.79–2.00 | 8 | NaMgFeO2 |
| Fe–O | 3 | 1.88 | 1.85–1.94 | 57 | Sr2MgFeTiO6 |
| Fe–O | 4 | 1.89 | 1.85–2.01 | 1019 | Ca2CrFeO5 |
| Fe–O | 5 | 1.97 | 1.91–2.09 | 819 | Tl2Ba2Fe3O10 |
| Fe–O | 6 | 2.02 | 1.89–2.13 | 4189 | Ba6Pr2Fe4O15 |
| Fe–O | 7 | 2.14 | 2.06–2.29 | 8 | LiFeH8P3O13 |
| Fe–O | 8 | 2.30 | 2.27–2.37 | 13 | AlFe3Si3O12 |

---

Fe oxides (±0.03 eV per atom of the compound)

- Fe3O4: O per Fe 1.33, formation energy per Fe −3.89 eV, formation energy per O −2.91 eV
- Fe2O3: O per Fe 1.50, formation energy per Fe −4.30 eV, formation energy per O −2.87 eV

4 Fe3O4 + O2 -> 6 Fe2O3: −5.00 ± 0.6 eV, or −2.50 per O

---

Relaxed crystal structure (±0.7 kcal/mol per atom)

### Fe2O3
Space group P1 (No. 1), 80 atoms in the conventional cell
Cell: a = 9.485 Å, b = 9.593 Å, c = 10.538 Å, α = 95.16 °, β = 93.85 °, γ = 93.69 °
Fe: neighbours 4 to 6 O at 1.77–2.59 Å
O: neighbours 2 to 4 Fe at 1.77–2.59 Å
Volume 59.4 Å³ per formula unit, formation energy -172 kcal/mol

---

Median bond lengths in relaxed crystals

bond      neighbours  average length, median (Å)  average length, middle 80% (Å)  crystals  example
Fe(VI)–O  4           1.65                        1.64–1.66                       8         Na2FeO4
Fe(VI)–O  5           1.80                        1.80–1.81                       8         Na4FeO5
Fe(VI)–O  6           1.86                        1.82–1.99                       22        Al2FeSi2O10

---

Average Mg voltages between lowest structures, 0 K (±0.2 V)

composition without Mg  step                     Mg per unit of it  voltage against Mg metal (V)
FeP3O9                  FeP3O9 to MgFe4P12O36    0 to 0.25          2.35
Fe3P4O14                Fe3P4O14 to MgFe3P4O14   0 to 1             2.21
Fe11O18                 MgFe11O18 to Mg3Fe22O36  1 to 1.5           2.92

---

Median bond lengths in relaxed crystals

bond     neighbours  average length, median (Å)  average length, middle 80% (Å)  crystals  example
Fe(V)–O  6           1.87                        1.83–1.99                       37        LiNdFe4O12
Ru(V)–O  6           1.95                        1.93–1.97                       61        Ba2LaRuO6
Os(V)–O  6           1.96                        1.93–1.98                       28        Ca2ScOsO6

---

Q2Fe4O7 in P-31m (No. 162): Q = Na, K and Rb (±0.03 eV per atom)

| compound | a (Å) | c (Å) | volume per formula unit (Å³) | formation energy (eV per formula unit) |
| --- | --- | --- | --- | --- |
| Na2Fe4O7 | 5.153 | 6.574 | 151.2 | −22.16 |
| K2Fe4O7 | 5.180 | 6.819 | 158.5 | −23.03 |
| Rb2Fe4O7 | 5.226 | 6.928 | 163.9 | −22.67 |